Numbers of S neighbours of Lu, 148 sites with S alone (calculated)

6: share 74%. 7: share 12%. 8: share 13%. other: share 1%.


Isostructural Lu5L2Sb, L = Ni, Pd and Pt, I4/mcm (No. 140) (±0.05 eV per atom)

| compound | a (Å) | c (Å) | energy of formation (eV per formula unit) |
| --- | --- | --- | --- |
| Lu5Ni2Sb | 7.478 | 12.797 | -4.72 |
| Lu5Pd2Sb | 7.590 | 13.007 | -6.66 |
| Lu5Pt2Sb | 7.577 | 13.048 | -8.33 |


Relaxed crystal structure

### Lu5Sb3
Space group Pnma (No. 62), 32 atoms in the conventional cell
Cell: a = 7.833 Å, b = 9.057 Å, c = 11.433 Å
Lu ×8 at 0.6937 0.0617 0.4391; neighbours 5 Sb at 2.94–3.33 Å, 10 Lu at 3.21–4.48 Å
Lu ×4 at 0.5263 0.2500 0.9910; neighbours 5 Sb at 3.01–3.08 Å, 10 Lu at 3.21–4.55 Å
Lu ×4 at 0.6857 0.2500 0.7189; neighbours 6 Sb at 2.97–3.26 Å, 12 Lu at 3.35–4.54 Å
Lu ×4 at 0.3520 0.2500 0.2856; neighbours 5 Sb at 2.96–3.20 Å, 12 Lu at 3.32–4.54 Å
Sb ×8 at 0.4347 0.9971 0.8261; neighbours 9 Lu at 3.05–3.33 Å
Sb ×4 at 0.4081 0.2500 0.5418; neighbours 8 Lu at 2.94–3.24 Å
Volume 202.8 Å³ per formula unit, formation energy -7.79 eV per formula unit


LuSb
Space group C2/m (No. 12), 4 atoms in the conventional cell
Cell: a = 5.724 Å, b = 4.520 Å, c = 3.941 Å, β = 90.74 °
Lu ×2 at 0.0000 0.0000 0.0000; neighbours 8 Sb at 3.00–3.50 Å, 8 Lu at 3.65–4.52 Å
Sb ×2 at 0.5000 0.0000 0.5000; neighbours 8 Lu at 3.00–3.50 Å
Volume 51.0 Å³ per formula unit, formation energy -1.77 eV per formula unit


LuSb polymorphs (±0.3 kcal/mol)

a) Fm-3m, 54.7 Å³ per formula unit, relative energy 0.0 kcal/mol; a = 6.027 Å
   Lu (0.500, 0.000, 0.000): 6 Sb at 3.01 Å, 12 Lu at 4.26 Å
   Sb (0.000, 0.000, 0.000): 6 Lu at 3.01 Å
b) C2/m, 51.0 Å³ per formula unit, relative energy 16.2 kcal/mol; a = 5.724 Å, b = 4.520 Å, c = 3.941 Å, β = 90.7 °
   Lu (0.000, 0.000, 0.000): 8 Sb at 3.00–3.50 Å, 8 Lu at 3.65–4.52 Å
   Sb (0.500, 0.000, 0.500): 8 Lu at 3.00–3.50 Å


Relaxed crystal structures (±5 kJ/mol per atom)

### Lu5Ni2Sb
Space group I4/mcm (No. 140), 32 atoms in the conventional cell
Cell: a = 7.478 Å, c = 12.797 Å
Lu ×4 at 0.0000 0.0000 0.5000; neighbours 4 Ni at 2.92 Å, 2 Sb at 3.20 Å, 8 Lu at 3.34 Å
Lu ×16 at 0.6553 0.1553 0.1390; neighbours 3 Ni at 2.80–2.86 Å, 2 Sb at 3.16 Å, 11 Lu at 3.28–4.00 Å
Ni ×8 at 0.6327 0.1327 0.5000; neighbours 8 Lu at 2.80–2.92 Å, 1 Ni at 2.81 Å
Sb ×4 at 0.5000 0.5000 0.2500; neighbours 10 Lu at 3.16–3.20 Å
Volume 178.9 Å³ per formula unit, formation energy −455 kJ/mol
Same arrangement of atoms: Nb5BGe2, Ho5Pd2Sb, Lu5Ni2Bi, Ho5Pd2Bi

### Co4NdDyO12
Space group Pm (No. 6), 18 atoms in the conventional cell
Cell: a = 5.040 Å, b = 7.241 Å, c = 5.236 Å, β = 90.15 °
Nd ×1 at 0.0134 0.0000 0.0692; neighbours 12 O at 2.29–3.30 Å
Dy ×1 at 0.5173 0.5000 0.4237; neighbours 10 O at 2.23–3.11 Å
Co ×2 at 0.5019 0.2542 0.9823; neighbours 6 O at 1.80–1.98 Å
Co ×2 at 0.0027 0.7491 0.5159; neighbours 6 O at 1.80–1.97 Å
O ×2 at 0.8002 0.2950 0.2002; neighbours 2 Co at 1.91–1.97 Å, 1 Dy at 2.37 Å, 1 Nd at 2.49 Å
O ×2 at 0.2024 0.2081 0.7944; neighbours 2 Co at 1.80–1.83 Å, 1 Nd at 2.29 Å
O ×2 at 0.7003 0.2999 0.7031; neighbours 2 Co at 1.80–1.85 Å, 1 Dy at 2.25 Å, 1 Nd at 3.30 Å
O ×2 at 0.3037 0.2106 0.3034; neighbours 2 Co at 1.91–1.98 Å, 1 Dy at 2.44 Å, 1 Nd at 2.44 Å
O ×1 at 0.5671 0.0000 0.9874; neighbours 2 Co at 1.87 Å, 2 Nd at 2.29–2.82 Å
O ×1 at 0.3969 0.5000 0.0064; neighbours 2 Co at 1.86 Å, 2 Dy at 2.27–3.11 Å
O ×1 at 0.9006 0.0000 0.5029; neighbours 2 Co at 1.89 Å, 2 Nd at 2.34–3.02 Å
O ×1 at 0.0842 0.5000 0.5136; neighbours 2 Co at 1.85 Å, 2 Dy at 2.23–2.89 Å
Volume 191.1 Å³ per formula unit, formation energy −2523 kJ/mol

### YPdGa
Space group Pnma (No. 62), 12 atoms in the conventional cell
Cell: a = 6.890 Å, b = 4.424 Å, c = 7.552 Å
Y ×4 at 0.4838 0.2500 0.1986; neighbours 6 Pd at 2.89–3.40 Å, 6 Ga at 3.06–3.20 Å, 6 Y at 3.53–4.42 Å
Ga ×4 at 0.8231 0.2500 0.9234; neighbours 4 Pd at 2.58–2.72 Å, 6 Y at 3.06–3.20 Å
Pd ×4 at 0.7167 0.2500 0.5959; neighbours 4 Ga at 2.58–2.72 Å, 6 Y at 2.89–3.40 Å
Volume 57.5 Å³ per formula unit, formation energy −280 kJ/mol

### CeF3
Space group P-3c1 (No. 165), 24 atoms in the conventional cell
Cell: a = 7.079 Å, c = 7.239 Å
Ce ×6 at 0.6573 0.0000 0.7500; neighbours 11 F at 2.38–3.00 Å
F ×12 at 0.3697 0.0586 0.5811; neighbours 4 Ce at 2.42–3.00 Å
F ×4 at 0.3333 0.6667 0.6818; neighbours 3 Ce at 2.38 Å
F ×2 at 0.0000 0.0000 0.7500; neighbours 3 Ce at 2.43 Å
Volume 52.4 Å³ per formula unit, formation energy −1710 kJ/mol
Same arrangement of atoms: GdH3, DyH3, PrF3, TbH3

### ScPdSn
Space group P-62c (No. 190), 18 atoms in the conventional cell
Cell: a = 7.418 Å, c = 7.139 Å
Sc ×6 at 0.4018 0.0162 0.7500; neighbours 5 Pd at 2.85–2.97 Å, 6 Sn at 3.04–3.21 Å, 6 Sc at 3.58–4.12 Å
Sn ×6 at 0.7254 0.0000 0.5000; neighbours 4 Pd at 2.71–2.73 Å, 6 Sc at 3.04–3.21 Å
Pd ×4 at 0.3333 0.6667 0.5312; neighbours 3 Sn at 2.73 Å, 6 Sc at 2.85–2.97 Å, 1 Pd at 3.12 Å
Pd ×2 at 0.0000 0.0000 0.7500; neighbours 6 Sn at 2.71 Å, 3 Sc at 2.92 Å
Volume 56.7 Å³ per formula unit, formation energy −274 kJ/mol
Same arrangement of atoms: HfPtGa, ZrPtGa, ZrPtAl, HfPtAl

### RbTlF3
Space group Pc (No. 7), 40 atoms in the conventional cell
Cell: a = 9.229 Å, b = 6.384 Å, c = 13.523 Å, β = 90.28 °
Rb ×2 at 0.9752 0.5049 0.1249; neighbours 6 F at 2.79–2.94 Å
Rb ×2 at 0.0237 0.0066 0.3742; neighbours 6 F at 2.78–2.91 Å
Rb ×2 at 0.5045 0.4857 0.1224; neighbours 9 F at 2.74–3.54 Å
Rb ×2 at 0.4931 0.9906 0.3792; neighbours 9 F at 2.76–3.62 Å
Tl ×2 at 0.7421 0.0012 0.1246; neighbours 6 F at 2.14 Å
Tl ×2 at 0.2570 0.5030 0.3754; neighbours 6 F at 2.14 Å
Tl ×2 at 0.7538 0.5188 0.8723; neighbours 6 F at 2.65–2.80 Å
Tl ×2 at 0.2466 0.0210 0.6282; neighbours 6 F at 2.62–2.80 Å
F ×2 at 0.9578 0.0704 0.1745; neighbours 2 Tl at 2.14–2.80 Å, 2 Rb at 2.80–2.86 Å
F ×2 at 0.0418 0.5723 0.3243; neighbours 2 Tl at 2.15–2.80 Å, 2 Rb at 2.80–2.86 Å
F ×2 at 0.5211 0.9487 0.0806; neighbours 2 Tl at 2.15–2.62 Å, 3 Rb at 2.76–3.48 Å
F ×2 at 0.4770 0.4481 0.4212; neighbours 2 Tl at 2.15–2.65 Å, 3 Rb at 2.76–3.51 Å
F ×2 at 0.7328 0.7199 0.2108; neighbours 2 Tl at 2.14–2.67 Å, 3 Rb at 2.84–3.62 Å
F ×2 at 0.2679 0.2253 0.2865; neighbours 2 Tl at 2.14–2.66 Å, 3 Rb at 2.85–3.54 Å
F ×2 at 0.6638 0.8056 0.7428; neighbours 2 Tl at 2.15–2.66 Å, 2 Rb at 2.76–2.87 Å
F ×2 at 0.3404 0.3036 0.7588; neighbours 2 Tl at 2.15–2.67 Å, 2 Rb at 2.74–2.85 Å
F ×2 at 0.7491 0.7248 0.5317; neighbours 2 Tl at 2.16–2.66 Å, 3 Rb at 2.84–3.56 Å
F ×2 at 0.2511 0.2241 0.9691; neighbours 2 Tl at 2.16–2.66 Å, 3 Rb at 2.86–3.54 Å
F ×2 at 0.8236 0.8190 0.0034; neighbours 2 Tl at 2.15–2.69 Å, 2 Rb at 2.78–2.94 Å
F ×2 at 0.1742 0.3165 0.4946; neighbours 2 Tl at 2.15–2.69 Å, 2 Rb at 2.79–2.91 Å
Volume 99.6 Å³ per formula unit, formation energy −1132 kJ/mol